# Li5SbS polymorphs (computed, ±1.1 kcal/mol)

A) Pnma, 119.0 Å³ per formula unit, energy above the lowest 3.4 kcal/mol; a = 9.650 Å, b = 6.106 Å, c = 8.081 Å
   Li (0.807, 0.750, 0.321): 2 S at 2.62–2.64 Å, 2 Sb at 3.08 Å
   Li (0.129, 0.506, 0.949): 2 S at 2.34–2.36 Å, 2 Sb at 2.87–3.00 Å
   Li (0.081, 0.485, 0.338): 1 S at 2.30 Å, 3 Sb at 2.86–3.22 Å
   Sb (0.675, 0.750, 0.868): 12 Li at 2.86–3.22 Å
   S (0.037, 0.750, 0.143): 8 Li at 2.30–2.64 Å
B) C2/c, 121.8 Å³ per formula unit, energy above the lowest 3.0 kcal/mol; a = 4.797 Å, b = 16.545 Å, c = 6.143 Å, β = 91.7 °
   Li (0.215, 0.039, 0.091): 2 S at 2.36–2.38 Å, 1 Sb at 2.70 Å
   Li (0.507, 0.309, 0.995): 1 S at 2.49 Å, 3 Sb at 2.82–2.87 Å
   Li (0.500, 0.136, 0.750): 2 S at 2.61 Å, 2 Sb at 3.11 Å
   Sb (0.500, 0.167, 0.250): 10 Li at 2.70–3.11 Å
   S (0.500, 0.426, 0.250): 8 Li at 2.36–2.61 Å
C) Pmmn, 118.2 Å³ per formula unit, energy above the lowest 0.0 kcal/mol; a = 4.487 Å, b = 5.863 Å, c = 8.988 Å; origin choice 2
   Li (0.250, 0.494, 0.893): 3 S at 2.42–2.66 Å, 1 Sb at 2.85 Å
   Li (0.750, 0.495, 0.681): 1 S at 2.40 Å, 3 Li at 2.66–2.86 Å, 3 Sb at 2.75–3.09 Å
   Li (0.750, 0.750, 0.436): 6 Li at 2.66–2.86 Å, 4 Sb at 2.80–2.98 Å
   Sb (0.250, 0.750, 0.623): 12 Li at 2.75–3.09 Å
   S (0.750, 0.250, 0.895): 8 Li at 2.40–2.66 Å
D) P4/mmm, 115.1 Å³ per formula unit, energy above the lowest 0.3 kcal/mol; a = 4.260 Å, c = 6.342 Å
   Li (0.000, 0.000, 0.500): 8 Li at 2.80 Å, 4 Sb at 3.01 Å
   Li (0.000, 0.500, 0.213): 2 S at 2.52 Å, 3 Li at 2.70–2.80 Å, 2 Sb at 2.80 Å
   Sb (0.500, 0.500, 0.500): 12 Li at 2.80–3.01 Å
   S (0.000, 0.000, 0.000): 8 Li at 2.52 Å


# Bond lengths by coordination number

bond  neighbours  average length, median (Å)  average length, middle 80% (Å)  crystals  example
Sb–S  2           2.50                        2.42–2.66                       5         Sm3Sb4S9
Sb–S  3           2.47                        2.43–2.53                       182       Pb5Sb4S11
Sb–S  4           2.56                        2.33–2.65                       85        LiSbS2
Sb–S  5           2.63                        2.48–2.73                       15        Pr2Mn3Sb4S12
Sb–S  6           2.62                        2.51–2.78                       7         Ag5Pb12Sb23S48